Reactions of solids, 0 K (computed, from a machine-learned potential)

3 Li2O + 2 LaBr3 → 6 LiBr + La2O3   -69 ± 7 kcal/mol
Mg3N2 + 2 ScBr3 → 3 MgBr2 + 2 ScN   -120 ± 10 kcal/mol
3 K2Se + 2 YI3 → 6 KI + Y2Se3   -157 ± 12 kcal/mol
3 MgTe + Gd2Se3 → 3 MgSe + Gd2Te3   -1 ± 8 kcal/mol
2 LiBr + ZnF2 → 2 LiF + ZnBr2   -23 ± 1.2 kcal/mol
Rb2S + SrSe → Rb2Se + SrS   -7 ± 3 kcal/mol
Cs2Se + BaCl2 → 2 CsCl + BaSe   -27 ± 4 kcal/mol
3 Na2S + Nd2Se3 → 3 Na2Se + Nd2S3   -22 ± 10 kcal/mol
3 NaF + K3N → Na3N + 3 KF   -20 ± 8 kcal/mol
4 K3N + 3 HfBr4 → 12 KBr + Hf3N4   -1064 ± 20 kcal/mol